# Relaxed crystal structures (computed, machine-learned potential, ±1.2 kcal/mol per atom)

Cs2Pd3Se4
Space group Fmmm (No. 69), 36 atoms in the conventional cell
Cell: a = 6.468 Å, b = 11.042 Å, c = 13.961 Å
Cs ×8 at 0.0000 0.0000 0.6548
Pd ×4 at 0.0000 0.5000 0.5000
Pd ×8 at 0.7500 0.2500 0.0000
Se ×16 at 0.5000 0.3321 0.8849
Volume 249.3 Å³ per formula unit, formation energy -178 kcal/mol

SrCaGaBiO6
Space group F-43m (No. 216), 40 atoms in the conventional cell
Cell: a = 7.954 Å
Sr ×4 at 0.0000 0.0000 0.0000
Ca ×4 at 0.0000 0.0000 0.5000
Ga ×4 at 0.2500 0.2500 0.2500
Bi ×4 at 0.2500 0.2500 0.7500
O ×24 at 0.0055 0.2500 0.2500
Volume 125.8 Å³ per formula unit, formation energy -501 kcal/mol

NiLa2O4
Space group P4_2/ncm (No. 138), 28 atoms in the conventional cell, origin choice 2
Cell: a = 5.495 Å, c = 12.436 Å
La ×8 at 0.5088 0.5088 0.6361
Ni ×4 at 0.0000 0.5000 0.5000
O ×4 at 0.2500 0.7500 0.5000
O ×4 at 0.7500 0.7500 0.9828
O ×8 at 0.4665 0.4665 0.8229
Volume 93.9 Å³ per formula unit, formation energy -486 kcal/mol

Rb2Pd3Se4
Space group Fddd (No. 70), 72 atoms in the conventional cell, origin choice 2
Cell: a = 6.331 Å, b = 11.031 Å, c = 26.697 Å
Rb ×16 at 0.8750 0.8750 0.9502
Pd ×16 at 0.3750 0.8750 0.6256
Pd ×8 at 0.3750 0.8750 0.8750
Se ×32 at 0.8712 0.5412 0.9360
Volume 233.1 Å³ per formula unit, formation energy -168 kcal/mol

YbMn2
Space group P6_3/mmc (No. 194), 12 atoms in the conventional cell
Cell: a = 5.450 Å, c = 8.696 Å
Yb ×4 at 0.6667 0.3333 0.9377
Mn ×2 at 0.0000 0.0000 0.0000
Mn ×6 at 0.1674 0.3347 0.7500
Volume 55.9 Å³ per formula unit, formation energy 9 kcal/mol

Cs5GeP3
Space group Pnma (No. 62), 36 atoms in the conventional cell
Cell: a = 14.103 Å, b = 5.900 Å, c = 15.481 Å
Cs ×4 at 0.5629 0.7500 0.0492
Cs ×4 at 0.6192 0.7500 0.8128
Cs ×4 at 0.8537 0.7500 0.9505
Cs ×4 at 0.2763 0.7500 0.2943
Cs ×4 at 0.0477 0.7500 0.1536
Ge ×4 at 0.2610 0.7500 0.9339
P ×4 at 0.1020 0.7500 0.9130
P ×4 at 0.3090 0.7500 0.0733
P ×4 at 0.3662 0.7500 0.8223
Volume 322.0 Å³ per formula unit, formation energy -99 kcal/mol

K2EuF5
Space group Pnma (No. 62), 32 atoms in the conventional cell
Cell: a = 10.719 Å, b = 7.373 Å, c = 6.561 Å
K ×8 at 0.1711 0.9966 0.0320
Eu ×4 at 0.4970 0.2500 0.0654
F ×4 at 0.1974 0.2500 0.3324
F ×4 at 0.3298 0.2500 0.8631
F ×4 at 0.4895 0.2500 0.4051
F ×8 at 0.4198 0.5333 0.1486
Volume 129.6 Å³ per formula unit, formation energy -663 kcal/mol

LiGd2Tl
Space group Fm-3m (No. 225), 16 atoms in the conventional cell
Cell: a = 7.483 Å
Li ×4 at 0.0000 0.5000 0.5000
Gd ×8 at 0.2500 0.7500 0.2500
Tl ×4 at 0.0000 0.0000 0.5000
Volume 104.8 Å³ per formula unit, formation energy -27 kcal/mol

# Relaxed crystal structure (±5 kJ/mol per atom)

### Y2OsC2
Space group Pnma (No. 62), 20 atoms in the conventional cell
Cell: a = 6.433 Å, b = 5.072 Å, c = 9.771 Å
Y ×4 at 0.6825 0.2500 0.0549
Y ×4 at 0.5279 0.2500 0.7182
Os ×4 at 0.7220 0.2500 0.3655
C ×4 at 0.4572 0.2500 0.2585
C ×4 at 0.8239 0.2500 0.5528
Volume 79.7 Å³ per formula unit, formation energy -215 kJ/mol